## Crystal structures (calculated, from a machine-learned potential, ±5 kJ/mol per atom)

CaTb3
Space group I4/mmm (No. 139), 8 atoms in the conventional cell
Cell: a = 5.108 Å, c = 10.173 Å
Ca ×2; neighbours 12 Tb at 3.60 Å
Tb ×4; neighbours 4 Ca at 3.60 Å, 8 Tb at 3.60 Å
Tb ×2; neighbours 8 Tb at 3.60 Å, 4 Ca at 3.61 Å
Volume 132.7 Å³ per formula unit, formation energy 60 kJ/mol
Same arrangement of atoms: Cd3Bi, Ac3Tm, Yb3Hf, Tb3Y

LiCoBO3
Space group P1 (No. 1), 54 atoms in the conventional cell
Cell: a = 3.124 Å, b = 14.016 Å, c = 14.058 Å, α = 60.15 °, β = 88.94 °, γ = 87.99 °
Li ×1; neighbours 4 O at 1.97–2.01 Å
Li ×1; neighbours 5 O at 1.97–2.35 Å
Li ×1; neighbours 5 O at 1.97–2.36 Å
Li ×1; neighbours 4 O at 1.97–2.06 Å
Li ×1; neighbours 5 O at 1.96–2.33 Å
Li ×1; neighbours 4 O at 1.91–2.00 Å
Li ×1; neighbours 4 O at 1.95–2.02 Å
Li ×1; neighbours 5 O at 2.01–2.15 Å
Li ×1; neighbours 5 O at 2.00–2.24 Å
Co ×1; neighbours 4 O at 1.89–2.04 Å
Co ×1; neighbours 4 O at 1.89–2.07 Å
Co ×1; neighbours 4 O at 1.89–2.05 Å
Co ×1; neighbours 4 O at 1.90–2.08 Å
Co ×1; neighbours 4 O at 1.93–2.03 Å
Co ×1; neighbours 4 O at 1.92–2.03 Å
Co ×1; neighbours 4 O at 1.90–2.02 Å
Co ×1; neighbours 4 O at 1.94–2.03 Å
Co ×1; neighbours 4 O at 1.90–2.02 Å
B ×1; neighbours 3 O at 1.38 Å
B ×1; neighbours 3 O at 1.37 Å
B ×1; neighbours 3 O at 1.37 Å
B ×1; neighbours 3 O at 1.38 Å
B ×1; neighbours 3 O at 1.36–1.38 Å
B ×1; neighbours 3 O at 1.36–1.38 Å
B ×1; neighbours 3 O at 1.37 Å
B ×1; neighbours 3 O at 1.38 Å
B ×1; neighbours 3 O at 1.36–1.38 Å
O ×1; neighbours 1 B at 1.38 Å, 1 Co at 1.96 Å, 2 Li at 2.00 Å
O ×1; neighbours 1 B at 1.38 Å, 1 Co at 1.94 Å, 2 Li at 2.05–2.10 Å
O ×1; neighbours 1 B at 1.38 Å, 1 Co at 1.89 Å, 1 Li at 1.97 Å
O ×1; neighbours 1 B at 1.36 Å, 2 Co at 1.99–2.04 Å, 1 Li at 2.12 Å
O ×1; neighbours 1 B at 1.36 Å, 2 Co at 1.98–2.07 Å, 1 Li at 2.07 Å
O ×1; neighbours 1 B at 1.37 Å, 1 Co at 1.91 Å, 2 Li at 1.97–2.35 Å
O ×1; neighbours 1 B at 1.37 Å, 1 Co at 1.92 Å, 2 Li at 2.01–2.08 Å
O ×1; neighbours 1 B at 1.38 Å, 1 Co at 1.96 Å, 2 Li at 2.04–2.06 Å
O ×1; neighbours 1 B at 1.38 Å, 1 Co at 1.92 Å, 2 Li at 1.97–2.36 Å
O ×1; neighbours 1 B at 1.38 Å, 1 Co at 1.89 Å, 1 Li at 1.97 Å
O ×1; neighbours 1 B at 1.37 Å, 1 Co at 1.92 Å, 2 Li at 1.96–2.33 Å
O ×1; neighbours 1 B at 1.38 Å, 1 Co at 1.90 Å, 1 Li at 1.95 Å
O ×1; neighbours 1 B at 1.37 Å, 1 Co at 1.89 Å, 1 Li at 1.91 Å
O ×1; neighbours 1 B at 1.38 Å, 1 Co at 1.93 Å, 2 Li at 1.98–2.21 Å
O ×1; neighbours 1 B at 1.38 Å, 2 Co at 1.99–2.05 Å, 1 Li at 2.01 Å
O ×1; neighbours 1 B at 1.36 Å, 2 Co at 1.99–2.08 Å, 1 Li at 2.10 Å
O ×1; neighbours 1 B at 1.38 Å, 1 Li at 2.01 Å, 2 Co at 2.02 Å
O ×1; neighbours 1 B at 1.38 Å, 1 Li at 1.98 Å, 2 Co at 2.02 Å
O ×1; neighbours 1 B at 1.38 Å, 1 Co at 1.96 Å, 2 Li at 2.01–2.02 Å
O ×1; neighbours 1 B at 1.38 Å, 2 Co at 2.00–2.02 Å, 1 Li at 2.00 Å
O ×1; neighbours 1 B at 1.38 Å, 1 Co at 1.95 Å, 2 Li at 1.99–2.00 Å
O ×1; neighbours 1 B at 1.37 Å, 1 Co at 1.94 Å, 2 Li at 2.08–2.13 Å
O ×1; neighbours 1 B at 1.37 Å, 1 Co at 1.94 Å, 2 Li at 2.07–2.12 Å
O ×1; neighbours 1 B at 1.38 Å, 1 Co at 1.90 Å, 2 Li at 2.15 Å
O ×1; neighbours 1 B at 1.38 Å, 1 Co at 1.90 Å, 2 Li at 2.08–2.24 Å
O ×1; neighbours 1 B at 1.38 Å, 1 Li at 2.00 Å, 2 Co at 2.03 Å
O ×1; neighbours 1 B at 1.38 Å, 2 Co at 2.00 Å, 1 Li at 2.02 Å
Volume 59.3 Å³ per formula unit, formation energy -1241 kJ/mol

CdMnSe4
Space group P2_1/c (No. 14), 12 atoms in the conventional cell
Cell: a = 6.513 Å, b = 6.504 Å, c = 6.493 Å, β = 90.70 °
Mn ×2; neighbours 6 Se at 2.69–2.71 Å
Cd ×2; neighbours 6 Se at 2.77–2.81 Å
Se ×4; neighbours 1 Se at 2.37 Å, 2 Mn at 2.70 Å, 1 Cd at 2.81 Å
Se ×4; neighbours 1 Se at 2.36 Å, 1 Mn at 2.69 Å, 2 Cd at 2.77–2.79 Å
Volume 137.5 Å³ per formula unit, formation energy -344 kJ/mol

CsLuS2
Space group P6_3/mmc (No. 194), 8 atoms in the conventional cell
Cell: a = 3.973 Å, c = 15.876 Å
Cs ×2; neighbours 6 S at 3.41 Å
Lu ×2; neighbours 6 S at 2.71 Å
S ×4; neighbours 3 Lu at 2.71 Å, 3 Cs at 3.41 Å
Volume 108.5 Å³ per formula unit, formation energy -824 kJ/mol
Same arrangement of atoms: CsTmS2, CsPrS2, Tb2CBr, TlScO2

Li2Fe2SbO6
Space group C222_1 (No. 20), 44 atoms in the conventional cell
Cell: a = 5.293 Å, b = 9.035 Å, c = 9.975 Å
Li ×4; neighbours 4 O at 1.97–2.10 Å
Li ×4; neighbours 4 O at 1.98–2.23 Å
Fe ×4; neighbours 6 O at 1.99–2.12 Å
Fe ×4; neighbours 6 O at 2.05–2.23 Å
Sb ×4; neighbours 6 O at 1.95–2.02 Å
O ×8; neighbours 2 Li at 1.98–2.10 Å, 1 Sb at 2.01 Å, 2 Fe at 2.02–2.23 Å
O ×8; neighbours 2 Li at 1.97–2.23 Å, 1 Sb at 2.02 Å, 2 Fe at 2.08–2.12 Å
O ×8; neighbours 1 Sb at 1.95 Å, 2 Fe at 1.99–2.05 Å
Volume 119.3 Å³ per formula unit, formation energy -1890 kJ/mol

SeO2F2
Space group P4_12_12 (No. 92), 20 atoms in the conventional cell
Cell: a = 5.415 Å, c = 10.843 Å
Se ×4; neighbours 2 O at 1.57 Å, 2 F at 1.68 Å
O ×8; neighbours 1 Se at 1.57 Å
F ×8; neighbours 1 Se at 1.68 Å
Volume 79.5 Å³ per formula unit, formation energy -504 kJ/mol